Crystal structures (computed, ±0.03 eV/atom)

Er4Zr3O12
Space group P-1 (No. 2), 19 atoms in the conventional cell
Cell: a = 6.275 Å, b = 6.325 Å, c = 6.479 Å, α = 99.85 °, β = 98.61 °, γ = 99.60 °
Er ×2 at 0.3876 0.6990 0.8655
Er ×2 at 0.6969 0.8653 0.3901
Zr ×1 at 0.0000 0.0000 0.0000
Zr ×2 at 0.8497 0.3965 0.6725
O ×2 at 0.0267 0.6777 0.8878
O ×2 at 0.6850 0.9333 0.0592
O ×2 at 0.9219 0.0842 0.6927
O ×2 at 0.5880 0.1877 0.4344
O ×2 at 0.1719 0.4299 0.5744
O ×2 at 0.4153 0.5826 0.1792
Volume 245.6 Å³ per formula unit, formation energy −3.910 eV/atom

---

KW4O12
Space group C2 (No. 5), 102 atoms in the conventional cell
Cell: a = 7.381 Å, b = 12.756 Å, c = 14.945 Å, β = 90.00 °
K ×4 at 0.5000 0.5037 0.1989
K ×2 at 0.5000 0.5032 0.5000
W ×4 at 0.7348 0.7354 0.3751
W ×4 at 0.2379 0.2383 0.8745
W ×4 at 0.2617 0.2617 0.1240
W ×4 at 0.2650 0.2649 0.6250
W ×4 at 0.5232 1.0000 0.8752
W ×4 at 0.5290 0.0001 0.3749
O ×4 at 0.2679 0.2646 0.9993
O ×4 at 0.2737 0.2698 0.4992
O ×4 at 0.5033 0.2874 0.1389
O ×4 at 0.5047 0.2882 0.6387
O ×4 at 0.3185 0.1033 0.8837
O ×4 at 0.3161 0.1026 0.3891
O ×4 at 0.3121 0.1073 0.6106
O ×4 at 0.3139 0.1071 0.1159
O ×2 at 0.5000 0.9783 0.5000
O ×2 at 0.5000 0.9823 0.0000
O ×4 at 0.4994 0.0196 0.2519
O ×4 at 0.3161 0.8979 0.3638
O ×4 at 0.3182 0.8963 0.8630
O ×4 at 0.3144 0.8924 0.1373
O ×4 at 0.3115 0.8932 0.6364
O ×4 at 0.2714 0.7323 0.2527
O ×4 at 0.2712 0.7325 0.7487
O ×4 at 0.5036 0.7125 0.1142
O ×4 at 0.5043 0.7121 0.6085
Volume 234.5 Å³ per formula unit, formation energy −2.250 eV/atom

---

KCaCr2F9
Space group C222_1 (No. 20), 156 atoms in the conventional cell
Cell: a = 7.384 Å, b = 12.470 Å, c = 22.738 Å
K ×4 at 0.0000 0.0079 0.2500
K ×8 at 0.0224 0.9808 0.0837
Ca ×4 at 0.5258 0.0000 0.0000
Ca ×8 at 0.2405 0.7439 0.3329
Cr ×8 at 0.7790 0.2497 0.0025
Cr ×8 at 0.7593 0.2424 0.1639
Cr ×8 at 0.9930 0.5072 0.6694
F ×8 at 0.7826 0.1024 0.0224
F ×8 at 0.0456 0.8174 0.1833
F ×8 at 0.1068 0.6256 0.1431
F ×8 at 0.7837 0.1894 0.2405
F ×8 at 0.0120 0.4478 0.0917
F ×8 at 0.0300 0.2700 0.0164
F ×4 at 0.0000 0.5389 0.2500
F ×8 at 0.1674 0.7879 0.4247
F ×8 at 0.7229 0.0568 0.3406
F ×8 at 0.7322 0.1035 0.4827
F ×8 at 0.2631 0.9289 0.3197
F ×8 at 0.9046 0.3590 0.1910
F ×8 at 0.9773 0.1724 0.1435
F ×8 at 0.2300 0.7921 0.0834
Volume 174.5 Å³ per formula unit, formation energy −3.319 eV/atom

---

Ag2HgI4
Space group I-42m (No. 121), 14 atoms in the conventional cell
Cell: a = 6.332 Å, c = 12.479 Å
Ag ×4 at 0.0000 0.5000 0.2500
Hg ×2 at 0.0000 0.0000 0.5000
I ×8 at 0.7686 0.2314 0.1149
Volume 250.1 Å³ per formula unit, formation energy −0.344 eV/atom

QEu3 (P6_3/mmc), Q = Ce, Pr, Nd, Pm, Sm, Tb, Dy, Ho, Er, Tm and Lu (±5 kJ/mol per atom)

compound: CeEu3, PrEu3, NdEu3, PmEu3, SmEu3, TbEu3, DyEu3, HoEu3, ErEu3, TmEu3, LuEu3
a (Å): 7.855, 7.842, 7.837, 7.823, 8.111, 7.786, 7.768, 7.749, 7.748, 7.779, 7.726
c (Å): 6.326, 6.325, 6.314, 6.305, 6.576, 6.264, 6.268, 6.253, 6.247, 6.261, 6.221
volume per formula unit (Å³): 169.0, 168.4, 167.9, 167.1, 187.4, 164.5, 163.8, 162.6, 162.4, 164.1, 160.8
Q–Eu distance (Å): 3.87, 3.86, 3.86, 3.85, 4.03, 3.83, 3.83, 3.82, 3.81, 3.82, 3.80
formation energy (kJ/mol): 43, 40, 41, 44, 27, 48, 50, 51, 51, 50, 57

Polymorphs of Eu (±0.15 kcal/mol)

1) Im-3m, 46.2 Å³ per formula unit, energy above the lowest 0.0 kcal/mol
   Eu: 14 Eu at 3.92–4.52 Å
2) Cmcm, 47.7 Å³ per formula unit, energy above the lowest 0.0 kcal/mol
   Eu: 12 Eu at 4.06–4.08 Å
3) P6_3/mmc, 47.4 Å³ per formula unit, energy above the lowest 0.0 kcal/mol
   Eu: 12 Eu at 4.05 Å

EuE (Pm-3m), E = Zn, Cd and Hg (±0.05 eV/atom)

compound	a (Å)	volume per formula unit (Å³)	E–Eu distance (Å)	formation energy from the elements (eV/atom)
EuZn	3.783	54.1	3.28	-0.225
EuCd	3.936	61.0	3.41	-0.343
EuHg	3.865	57.7	3.35	-0.645

Crystal structures (±1.2 kcal/mol per atom)

Eu2SnNbO6
Space group I4/mmm (No. 139), 20 atoms in the conventional cell
Cell: a = 5.758 Å, c = 7.963 Å
Eu ×4 at 0.0000 0.5000 0.7500
Nb ×2 at 0.0000 0.0000 0.0000
Sn ×2 at 0.0000 0.0000 0.5000
O ×4 at 0.0000 0.0000 0.2459
O ×8 at 0.2528 0.7472 0.0000
Volume 132.0 Å³ per formula unit, formation energy -637 kcal/mol
Same arrangement of atoms: Ba2FeWO6, Cs2AgNbF6, K2LiMnF6, Rb2LiNiF6

Sr2EuNbO6
Space group Fm-3m (No. 225), 40 atoms in the conventional cell
Cell: a = 8.392 Å
Sr ×8 at 0.2500 0.2500 0.2500
Eu ×4 at 0.0000 0.0000 0.0000
Nb ×4 at 0.5000 0.0000 0.0000
O ×24 at 0.7653 0.0000 0.5000
Volume 147.8 Å³ per formula unit, formation energy -735 kcal/mol
Same arrangement of atoms: ZnY2ZrO6, K2TlAgF6, Rb2LiNdCl6, Pb2AlVO6

SrEuNb4O12
Space group Cm (No. 8), 36 atoms in the conventional cell
Cell: a = 7.942 Å, b = 7.768 Å, c = 7.946 Å, β = 90.51 °
Sr ×2 at 0.9930 0.0000 0.0101
Eu ×2 at 0.4905 0.0000 0.5099
Nb ×4 at 0.7388 0.7517 0.2630
Nb ×4 at 0.7393 0.7492 0.7627
O ×4 at 0.5038 0.2574 0.2440
O ×4 at 0.5040 0.7605 0.7431
O ×2 at 0.7541 0.0000 0.2163
O ×2 at 0.2680 0.0000 0.2710
O ×2 at 0.2513 0.0000 0.7162
O ×2 at 0.7717 0.0000 0.7709
O ×4 at 0.2499 0.2230 0.9952
O ×4 at 0.7495 0.7780 0.4955
Volume 245.1 Å³ per formula unit, formation energy -1258 kcal/mol

SrEuNbWO6
Space group F-43m (No. 216), 40 atoms in the conventional cell
Cell: a = 7.986 Å
Sr ×4 at 0.5000 0.5000 0.5000
Eu ×4 at 0.5000 0.5000 0.0000
Nb ×4 at 0.7500 0.2500 0.7500
W ×4 at 0.2500 0.7500 0.2500
O ×24 at 0.0016 0.7500 0.2500
Volume 127.3 Å³ per formula unit, formation energy -656 kcal/mol
Same arrangement of atoms: SrEuDyFeO6, BaSrSmBiO6, KCeVWO6, BaPrFeSnO6

SrEuYNbO6
Space group F-43m (No. 216), 40 atoms in the conventional cell
Cell: a = 8.300 Å
Sr ×4 at 0.7500 0.2500 0.2500
Eu ×4 at 0.7500 0.2500 0.7500
Y ×4 at 0.5000 0.0000 0.0000
Nb ×4 at 0.5000 0.5000 0.0000
O ×24 at 0.2371 0.0000 0.0000
Volume 142.9 Å³ per formula unit, formation energy -775 kcal/mol
Same arrangement of atoms: NaSrTbSeO6, KInHfNbO6, KCeMnWO6, NaEuHfZrO6

Eu2NbWO6
Space group Fm-3m (No. 225), 40 atoms in the conventional cell
Cell: a = 7.982 Å
Eu ×8 at 0.2500 0.2500 0.2500
Nb ×4 at 0.5000 0.5000 0.0000
W ×4 at 0.0000 0.0000 0.5000
O ×24 at 0.2517 0.0000 0.0000
Volume 127.1 Å³ per formula unit, formation energy -656 kcal/mol
Same arrangement of atoms: Rb2BiAuI6, Ba2DyUO6, Cs2RbSbI6, Ba2YbReO6

Eu2ZrNbO6
Space group Fm-3m (No. 225), 40 atoms in the conventional cell
Cell: a = 8.137 Å
Eu ×8 at 0.7500 0.2500 0.2500
Zr ×4 at 0.5000 0.0000 0.5000
Nb ×4 at 0.0000 0.5000 0.0000
O ×24 at 0.2460 0.0000 0.5000
Volume 134.7 Å³ per formula unit, formation energy -765 kcal/mol
Same arrangement of atoms: LaEu2NbO6, Rb2KAuF6, K2NaLuCl6, Na2TbWO6

Nd3Eu
Space group Pm-3m (No. 221), 4 atoms in the conventional cell
Cell: a = 5.181 Å
Nd ×3 at 0.0000 0.5000 0.5000
Eu ×1 at 0.0000 0.0000 0.0000
Volume 139.1 Å³ per formula unit, formation energy 10 kcal/mol
Same arrangement of atoms: Pu3In, Na3Hf, Sc3Hg, Mo3Pt

GEu3 (P6_3/mmc), G = Mg, Ca, Sr and Ba

- MgEu3: a 7.689 Å, c 6.174 Å, G–Eu distance 3.76 Å, formation energy from the elements -1 kcal/mol
- CaEu3: a 8.108 Å, c 6.583 Å, G–Eu distance 4.03 Å, formation energy from the elements 1 kcal/mol
- SrEu3: a 8.266 Å, c 6.730 Å, G–Eu distance 4.13 Å, formation energy from the elements 1 kcal/mol
- BaEu3: a 8.344 Å, c 6.791 Å, G–Eu distance 4.17 Å, formation energy from the elements 1 kcal/mol

Crystal structures (±0.05 eV/atom)

### EuY3
Space group I4/mmm (No. 139), 8 atoms in the conventional cell
Cell: a = 5.149 Å, c = 10.294 Å
Eu ×2 at 0.0000 0.0000 0.0000
Y ×4 at 0.5000 0.0000 0.7500
Y ×2 at 0.5000 0.5000 0.0000
Volume 136.5 Å³ per formula unit, formation energy 0.148 eV/atom
Same arrangement of atoms: Co3Cu, LiCu3, Mg3Al, Pd3Zn

---

### Eu3Y
Space group P6_3/mmc (No. 194), 8 atoms in the conventional cell
Cell: a = 7.792 Å, c = 6.270 Å
Eu ×6 at 0.3405 0.1703 0.7500
Y ×2 at 0.6667 0.3333 0.2500
Volume 164.8 Å³ per formula unit, formation energy 0.134 eV/atom
Same arrangement of atoms: Ag3Au, Rh3Ge, ErLu3, Sr3Ac

---

### YbEu
Space group R-3m (No. 166), 6 atoms in the conventional cell
Cell: a = 3.960 Å, c = 19.407 Å
Yb ×3 at 0.0000 0.0000 0.5000
Eu ×3 at 0.6667 0.3333 0.3333
Volume 88.0 Å³ per formula unit, formation energy 0.009 eV/atom
Same arrangement of atoms: PtAg, PdCu, RePt, RhPd

Crystal structures (±0.05 eV per atom)

### EuSb2Se4
Space group P2_1/c (No. 14), 28 atoms in the conventional cell
Cell: a = 4.149 Å, b = 14.896 Å, c = 12.514 Å, β = 90.80 °
Eu ×4 at 0.2692 0.8278 0.2686; neighbours 8 Se at 3.08–3.47 Å
Sb ×4 at 0.2152 0.0979 0.4208; neighbours 5 Se at 2.67–3.02 Å
Sb ×4 at 0.1890 0.6098 0.4430; neighbours 4 Se at 2.63–2.89 Å
Se ×4 at 0.2389 0.4554 0.1245; neighbours 2 Sb at 2.67–2.89 Å, 2 Eu at 3.08–3.15 Å
Se ×4 at 0.2255 0.1750 0.1973; neighbours 2 Sb at 2.63–3.02 Å, 2 Eu at 3.10–3.12 Å
Se ×4 at 0.1957 0.4248 0.3938; neighbours 2 Sb at 2.66–2.82 Å, 2 Eu at 3.14–3.36 Å
Se ×4 at 0.2655 0.7842 0.5408; neighbours 3 Sb at 2.71–2.89 Å, 2 Eu at 3.30–3.47 Å
Volume 193.4 Å³ per formula unit, formation energy -5.83 eV per formula unit

### Eu3Sb4Se9
Space group P1 (No. 1), 64 atoms in the conventional cell
Cell: a = 4.148 Å, b = 16.906 Å, c = 24.678 Å, α = 89.99 °, β = 89.97 °, γ = 89.67 °
Eu: neighbours 8 Se at 3.08–3.37 Å
Sb: neighbours 3 to 4 Se at 2.56–3.10 Å
Se: neighbours 1 to 3 Sb at 2.56–3.10 Å, 1 to 4 Eu at 3.08–3.37 Å
Volume 432.6 Å³ per formula unit, formation energy -17.22 eV per formula unit

### Eu11Zn6Sb12
Space group C2/m (No. 12), 58 atoms in the conventional cell
Cell: a = 31.872 Å, b = 4.567 Å, c = 12.301 Å, β = 109.57 °
Eu ×4 at 0.5184 0.5000 0.6782; neighbours 8 Sb at 3.27–3.83 Å, 4 Zn at 3.32–3.41 Å, 7 Eu at 4.08–4.57 Å
Eu ×4 at 0.6143 0.5000 0.5080; neighbours 6 Sb at 3.16–3.29 Å, 3 Zn at 3.22–3.85 Å, 5 Eu at 3.88–4.57 Å
Eu ×4 at 0.6262 0.5000 0.0198; neighbours 6 Sb at 3.20–3.42 Å, 8 Eu at 3.91–4.66 Å, 2 Zn at 3.94 Å
Eu ×4 at 0.6998 0.5000 0.3455; neighbours 6 Sb at 3.25–3.45 Å, 3 Zn at 3.57–3.88 Å, 7 Eu at 3.88–4.66 Å
Eu ×4 at 0.7811 0.5000 0.1349; neighbours 6 Sb at 3.19–3.76 Å, 3 Zn at 3.27–3.62 Å, 8 Eu at 3.97–4.66 Å
Eu ×2 at 0.0000 0.0000 0.0000; neighbours 6 Sb at 3.25–3.32 Å, 4 Zn at 3.63 Å, 6 Eu at 3.95–4.57 Å
Zn ×4 at 0.7169 0.5000 0.6732; neighbours 4 Sb at 2.72–2.99 Å, 6 Eu at 3.22–3.88 Å
Zn ×4 at 0.9016 0.5000 0.2565; neighbours 4 Sb at 2.68–2.87 Å, 7 Eu at 3.32–3.94 Å
Zn ×4 at 0.5450 0.0000 0.2410; neighbours 4 Sb at 2.65–3.25 Å, 4 Eu at 3.41–3.63 Å
Sb ×4 at 0.5863 0.5000 0.2348; neighbours 2 Zn at 2.65 Å, 5 Eu at 3.18–3.83 Å
Sb ×4 at 0.6454 0.5000 0.7806; neighbours 3 Zn at 2.68–2.99 Å, 5 Eu at 3.16–3.81 Å
Sb ×4 at 0.8077 0.5000 0.4565; neighbours 2 Zn at 2.75 Å, 6 Eu at 3.25–3.76 Å
Sb ×4 at 0.9534 0.5000 0.1196; neighbours 2 Zn at 2.73–2.80 Å, 6 Eu at 3.27–3.42 Å
Sb ×4 at 0.9556 0.5000 0.4957; neighbours 1 Sb at 2.80 Å, 2 Zn at 2.87–3.25 Å, 6 Eu at 3.18–3.42 Å
Sb ×4 at 0.7068 0.0000 0.1418; neighbours 1 Zn at 2.72 Å, 7 Eu at 3.31–3.55 Å
Volume 843.5 Å³ per formula unit, formation energy -28.26 eV per formula unit

### Eu2ZnSb2
Space group P-6m2 (No. 187), 5 atoms in the conventional cell
Cell: a = 4.566 Å, c = 8.360 Å
Eu ×2 at 0.0000 0.0000 0.7193; neighbours 6 Sb at 3.21–3.53 Å, 3 Zn at 3.53 Å, 8 Eu at 3.67–4.69 Å
Zn ×1 at 0.3333 0.6667 0.0000; neighbours 3 Sb at 2.64 Å, 6 Eu at 3.53 Å
Sb ×1 at 0.3333 0.6667 0.5000; neighbours 6 Eu at 3.21 Å
Sb ×1 at 0.6667 0.3333 0.0000; neighbours 3 Zn at 2.64 Å, 6 Eu at 3.53 Å
Volume 151.0 Å³ per formula unit, formation energy -4.39 eV per formula unit

### EuSe2
Space group P4/nmm (No. 129), 6 atoms in the conventional cell, origin choice 2
Cell: a = 4.041 Å, c = 8.513 Å
Eu ×2 at 0.2500 0.2500 0.7178; neighbours 9 Se at 2.95–3.14 Å
Se ×2 at 0.2500 0.7500 0.0000; neighbours 4 Se at 2.86 Å, 4 Eu at 3.14 Å
Se ×2 at 0.2500 0.2500 0.3670; neighbours 5 Eu at 2.95–2.99 Å
Volume 69.5 Å³ per formula unit, formation energy -4.68 eV per formula unit
Same arrangement of atoms: GdSe2, ScSe2, YbSe2, LuSe2

### EuSe
Space group Fm-3m (No. 225), 8 atoms in the conventional cell
Cell: a = 6.148 Å
Eu ×4 at 0.0000 0.5000 0.0000; neighbours 6 Se at 3.07 Å
Se ×4 at 0.0000 0.0000 0.0000; neighbours 6 Eu at 3.07 Å
Volume 58.1 Å³ per formula unit, formation energy -4.73 eV per formula unit
Same arrangement of atoms: BaN, LaN, BiTe, NaI